## Relaxed crystal structures (calculated, machine-learned potential, ±0.03 eV/atom)

### Zn5C2O12
Space group P-1 (No. 2), 19 atoms in the conventional cell
Cell: a = 5.418 Å, b = 6.132 Å, c = 7.640 Å, α = 69.87 °, β = 75.21 °, γ = 84.81 °
Zn ×1; neighbours 6 O at 1.93–2.28 Å
Zn ×2; neighbours 6 O at 1.96–2.26 Å
Zn ×2; neighbours 4 O at 1.92–2.02 Å
C ×2; neighbours 3 O at 1.23–1.35 Å
O ×2; neighbours 1 C at 1.27 Å, 3 Zn at 2.12–2.28 Å
O ×2; neighbours 1 C at 1.23 Å, 1 Zn at 1.97 Å
O ×2; neighbours 1 C at 1.35 Å, 1 O at 1.46 Å
O ×2; neighbours 3 Zn at 1.93–2.07 Å
O ×2; neighbours 1 O at 1.46 Å, 3 Zn at 2.02–2.21 Å
O ×2; neighbours 3 Zn at 1.92–1.96 Å
Volume 230.4 Å³ per formula unit, formation energy -1.152 eV/atom

### Ho4GaSbS9
Space group Aea2 (No. 41), 120 atoms in the conventional cell
Cell: a = 13.405 Å, b = 13.745 Å, c = 13.897 Å
Ho ×8; neighbours 8 S at 2.69–3.63 Å
Ho ×8; neighbours 8 S at 2.68–3.56 Å
Ho ×8; neighbours 7 S at 2.67–2.96 Å
Ho ×8; neighbours 9 S at 2.67–3.67 Å
Ga ×8; neighbours 4 S at 2.27–2.31 Å
Sb ×8; neighbours 4 S at 2.44–2.81 Å
S ×8; neighbours 1 Sb at 2.44 Å, 4 Ho at 2.73–3.43 Å
S ×8; neighbours 2 Sb at 2.44–2.64 Å, 3 Ho at 2.77–3.63 Å
S ×8; neighbours 1 Ga at 2.29 Å, 3 Ho at 2.78–3.67 Å, 1 Sb at 2.81 Å
S ×8; neighbours 1 Ga at 2.29 Å, 3 Ho at 2.78–2.83 Å
S ×4; neighbours 2 Ga at 2.31 Å, 4 Ho at 3.26–3.56 Å
S ×8; neighbours 1 Ga at 2.27 Å, 3 Ho at 2.74–3.55 Å
S ×8; neighbours 4 Ho at 2.67–2.80 Å
S ×8; neighbours 4 Ho at 2.67–2.71 Å
S ×4; neighbours 4 Ho at 2.70–2.95 Å
S ×8; neighbours 4 Ho at 2.68–2.76 Å
Volume 320.1 Å³ per formula unit, formation energy -1.817 eV/atom

* * *

## Relaxed crystal structure (±5 kJ/mol per atom)

### ErNi2P2
Space group I4/mmm (No. 139), 10 atoms in the conventional cell
Cell: a = 3.839 Å, c = 9.274 Å
Er ×2 at 0.5000 0.5000 0.5000; neighbours 10 P at 2.94–3.51 Å, 8 Ni at 3.01 Å, 4 Er at 3.84 Å
Ni ×4 at 0.0000 0.5000 0.7500; neighbours 4 P at 2.26 Å, 4 Ni at 2.71 Å, 4 Er at 3.01 Å
P ×4 at 0.0000 0.0000 0.6217; neighbours 1 P at 2.26 Å, 4 Ni at 2.26 Å, 5 Er at 2.94–3.51 Å
Volume 68.3 Å³ per formula unit, formation energy -521 kJ/mol